Crystal structures of Li2CuMnO4 (calculated, machine-learned potential, ±7 meV/atom)

A) I-4m2, 67.0 Å³ per formula unit, energy above the lowest 0 meV/atom
   Li: 6 O at 2.02–2.16 Å
   Li: 6 O at 2.01–2.26 Å
   Mn: 6 O at 1.88–2.01 Å
   Cu: 6 O at 1.98–2.02 Å
   O: 1 Cu at 1.98 Å, 2 Mn at 2.01 Å, 3 Li at 2.01–2.16 Å
   O: 1 Mn at 1.88 Å, 2 Cu at 2.02 Å, 3 Li at 2.02–2.26 Å

B) C2/c, 73.0 Å³ per formula unit, energy above the lowest 18 meV/atom
   Li: 6 O at 2.00–2.46 Å
   Li: 6 O at 2.08–2.17 Å
   Mn: 6 O at 1.91–2.31 Å
   Cu: 4 O at 1.84 Å
   O: 1 Cu at 1.84 Å, 2 Mn at 1.92–2.31 Å, 3 Li at 2.00–2.46 Å
   O: 1 Cu at 1.84 Å, 1 Mn at 1.91 Å, 3 Li at 2.04–2.17 Å


Crystal structures of CuMn3O8 (±1.9 kcal/mol)

1) C2/m, 133.9 Å³ per formula unit, relative energy 3.4 kcal/mol
   Mn: 6 O at 1.83–1.92 Å, 2 Mn at 2.79 Å
   Mn: 6 O at 1.90 Å
   Cu: 6 O at 1.85–2.42 Å
   O: 3 Mn at 1.90 Å
   O: 2 Mn at 1.83 Å, 1 Cu at 2.42 Å
   O: 1 Cu at 1.85 Å, 2 Mn at 1.90–1.92 Å

2) C2/m, 124.7 Å³ per formula unit, relative energy 0.0 kcal/mol
   Mn: 6 O at 1.90 Å
   Mn: 6 O at 1.88–1.91 Å
   Cu: 6 O at 1.90–2.01 Å
   O: 3 Mn at 1.91 Å
   O: 2 Mn at 1.88 Å, 1 Cu at 2.01 Å
   O: 1 Cu at 1.90 Å, 2 Mn at 1.90 Å


Crystal structures of MgCuMnO2 (±0.8 kcal/mol)

1) Cm, 64.6 Å³ per formula unit, relative energy 2.8 kcal/mol; a = 5.573 Å, b = 2.981 Å, c = 7.840 Å, β = 97.4 °
   Mg (0.160, 0.000, 0.288): 3 O at 1.98–1.99 Å
   Mn (0.413, 0.500, 0.948): 5 O at 1.98–2.32 Å
   Cu (0.039, 0.500, 0.588): 1 O at 1.91 Å
   O (0.074, 0.500, 0.834): 1 Cu at 1.91 Å, 3 Mn at 1.98–2.01 Å
   O (0.460, 0.000, 0.177): 3 Mg at 1.98–1.99 Å, 2 Mn at 2.32 Å
2) Cm, 63.9 Å³ per formula unit, relative energy 0.0 kcal/mol; a = 5.467 Å, b = 3.054 Å, c = 7.824 Å, β = 102.1 °
   Mg (0.263, 0.500, 0.275): 3 O at 2.00 Å
   Mn (0.461, 0.500, 0.942): 6 O at 1.99–2.64 Å
   Cu (0.026, 0.500, 0.577): 1 O at 1.91 Å
   O (0.099, 0.500, 0.827): 1 Cu at 1.91 Å, 3 Mn at 1.99 Å
   O (0.400, 0.000, 0.160): 3 Mg at 2.00 Å, 3 Mn at 2.36–2.64 Å


Relaxed crystal structure (±0.03 eV/atom)

Li3Cu2Mn5O12
Space group P1 (No. 1), 22 atoms in the conventional cell
Cell: a = 5.028 Å, b = 5.092 Å, c = 9.610 Å, α = 95.97 °, β = 93.79 °, γ = 118.63 °
Li ×1 at 0.1355 0.3385 0.9788
Li ×1 at 0.6796 0.8488 0.5195
Li ×1 at 0.0678 0.9275 0.7505
Mn ×1 at 0.9442 0.0711 0.2506
Mn ×1 at 0.6034 0.4066 0.2495
Mn ×1 at 0.4091 0.5869 0.7496
Mn ×1 at 0.9975 0.5029 0.5115
Mn ×1 at 0.4859 0.0113 0.9866
Cu ×1 at 0.7216 0.2714 0.7488
Cu ×1 at 0.2684 0.7365 0.2535
O ×1 at 0.6930 0.1614 0.3701
O ×1 at 0.2567 0.0511 0.1433
O ×1 at 0.8311 0.3226 0.1198
O ×1 at 0.4231 0.3011 0.8589
O ×1 at 0.0354 0.2593 0.6380
O ×1 at 0.6994 0.5652 0.6403
O ×1 at 0.2969 0.4283 0.3519
O ×1 at 0.9470 0.7308 0.3657
O ×1 at 0.5809 0.7063 0.1539
O ×1 at 0.1738 0.6637 0.8788
O ×1 at 0.7345 0.9658 0.8594
O ×1 at 0.3414 0.8168 0.6212
Volume 212.9 Å³ per formula unit, formation energy -1.805 eV/atom


Relaxed crystal structures (±0.05 eV per atom)

CuMn2O4
Space group Imma (No. 74), 28 atoms in the conventional cell
Cell: a = 5.722 Å, b = 5.736 Å, c = 9.024 Å
Mn ×4 at 0.0000 0.2500 0.6470; neighbours 4 O at 2.01 Å
Mn ×4 at 0.0000 0.0000 0.0000; neighbours 6 O at 1.91 Å
Cu ×4 at 0.7500 0.7500 0.7500; neighbours 6 O at 1.97–2.34 Å
O ×8 at 0.2211 0.2500 0.9915; neighbours 3 Mn at 1.91–2.03 Å, 1 Cu at 2.34 Å
O ×8 at 0.5000 0.5225 0.7122; neighbours 2 Mn at 1.92–2.01 Å, 2 Cu at 1.97 Å
Volume 74.1 Å³ per formula unit, formation energy -11.64 eV per formula unit

Fe2CoGe
Space group Fm-3m (No. 225), 16 atoms in the conventional cell
Cell: a = 5.734 Å
Fe ×8 at 0.7500 0.7500 0.2500; neighbours 4 Ge at 2.48 Å, 4 Co at 2.48 Å, 6 Fe at 2.87 Å
Co ×4 at 0.5000 0.5000 0.5000; neighbours 8 Fe at 2.48 Å, 6 Ge at 2.87 Å
Ge ×4 at 0.0000 0.0000 0.0000; neighbours 8 Fe at 2.48 Å, 6 Co at 2.87 Å
Volume 47.1 Å³ per formula unit, formation energy -0.01 eV per formula unit
Same arrangement of atoms: Mg2CdHg, Ti2VOs, Sc2RhCu, NbOs2Al


Crystal structures of MgCu2Mn4P6O24 (±6 kcal/mol)

A) C2, 447.2 Å³ per formula unit, relative energy 44.4 kcal/mol; a = 14.135 Å, b = 8.439 Å, c = 9.605 Å, β = 128.7 °
   Mg: 6 O at 1.97–2.07 Å
   Mn: 5 to 6 O at 1.84–2.67 Å
   Cu: 5 O at 1.91–2.39 Å
   P: 4 O at 1.50–1.58 Å
   O: 1 P at 1.50–1.58 Å, 0 to 1 Mg at 1.97–2.07 Å, 0 to 1 Mn at 1.84–2.67 Å, 0 to 1 Cu at 1.91–2.39 Å

B) P1, 431.4 Å³ per formula unit, relative energy 0.0 kcal/mol; a = 8.114 Å, b = 8.119 Å, c = 8.572 Å, α = 113.2 °, β = 97.1 °, γ = 116.7 °
   Mg: 7 O at 2.01–2.36 Å
   Mn: 5 to 6 O at 1.83–2.50 Å
   Cu: 4 O at 1.93–2.05 Å
   P: 4 O at 1.49–1.59 Å
   O: 1 P at 1.49–1.59 Å, 0 to 1 Mn at 1.83–2.50 Å, 0 to 1 Mg at 2.01–2.36 Å, 0 to 1 Cu at 1.93–2.05 Å